Relaxed crystal structures (computed, ±5 kJ/mol per atom)

### Mg3MnNi2
Space group Fd-3m (No. 227), 96 atoms in the conventional cell, origin choice 2
Cell: a = 11.495 Å
Mg ×48 at 0.3750 0.3750 0.6764
Mn ×16 at 0.5000 0.7500 0.7500
Ni ×32 at 0.2938 0.4562 0.4562
Volume 94.9 Å³ per formula unit, formation energy -86 kJ/mol
Same arrangement of atoms: Ni2Zn3Si, V3Ni2Si, Na3AgIn2, Mg3TiNi2

### Mg7SiN6
Space group Ibam (No. 72), 56 atoms in the conventional cell
Cell: a = 5.441 Å, b = 10.193 Å, c = 11.351 Å
Mg ×8 at 0.2172 0.0429 0.0000
Mg ×16 at 0.8947 0.7289 0.8796
Mg ×4 at 0.5000 0.5000 0.7500
Si ×4 at 0.0000 0.5000 0.7500
N ×16 at 0.8060 0.6057 0.6724
N ×8 at 0.6298 0.6548 0.0000
Volume 157.4 Å³ per formula unit, formation energy -1280 kJ/mol

### AlPO4
Space group P2 (No. 3), 72 atoms in the conventional cell
Cell: a = 13.707 Å, b = 8.359 Å, c = 13.741 Å, β = 119.42 °
Al ×2 at 0.6591 0.0025 0.1291
Al ×2 at 0.8893 0.0011 0.5570
Al ×2 at 0.4478 0.0019 0.3350
Al ×2 at 0.1299 0.5018 0.6605
Al ×2 at 0.6636 0.5026 0.5325
Al ×2 at 0.4429 0.5031 0.1138
P ×2 at 0.3337 0.1279 0.4673
P ×2 at 0.1302 0.1272 0.6642
P ×2 at 0.4414 0.1267 0.1156
P ×2 at 0.8877 0.6274 0.5593
P ×2 at 0.6621 0.6270 0.1285
P ×2 at 0.4480 0.6278 0.3332
O ×2 at 0.7973 0.5796 0.5870
O ×2 at 0.1551 0.6051 0.5652
O ×2 at 0.4255 0.6054 0.5886
O ×2 at 0.4336 0.1091 0.8435
O ×2 at 0.7822 0.5769 0.2071
O ×2 at 0.1501 0.0255 0.5835
O ×2 at 0.6261 0.0325 0.9915
O ×2 at 0.3548 0.8010 0.8508
O ×2 at 0.3612 0.6069 0.9907
O ×2 at 0.9908 0.1134 0.3621
O ×2 at 0.7936 0.0690 0.2175
O ×2 at 0.3718 0.1141 0.3808
O ×2 at 0.0793 0.8015 0.4090
O ×2 at 0.5896 0.0304 0.4284
O ×2 at 0.4166 0.8015 0.3361
O ×2 at 0.3827 0.5217 0.3711
O ×2 at 0.5833 0.5228 0.1500
O ×2 at 0.0087 0.5234 0.3735
O ×2 at 0.7843 0.0648 0.5823
O ×2 at 0.6617 0.3024 0.4995
O ×2 at 0.5906 0.3023 0.9053
O ×2 at 0.1558 0.3009 0.6531
O ×2 at 0.4143 0.0631 0.2027
O ×2 at 0.5812 0.5834 0.7842
Volume 114.3 Å³ per formula unit, formation energy -1731 kJ/mol

### Pb2HPF10
Space group P-1 (No. 2), 14 atoms in the conventional cell
Cell: a = 4.540 Å, b = 4.725 Å, c = 8.742 Å, α = 86.39 °, β = 76.63 °, γ = 82.34 °
P ×1 at 0.0000 0.5000 0.0000
H ×1 at 0.5000 0.5000 0.5000
Pb ×2 at 0.3312 0.0257 0.3121
F ×2 at 0.6830 0.7048 0.0371
F ×2 at 0.8400 0.2438 0.1008
F ×2 at 0.0798 0.6004 0.1564
F ×2 at 0.3924 0.5267 0.3946
F ×2 at 0.7867 0.9802 0.4172
Volume 180.7 Å³ per formula unit, formation energy -3374 kJ/mol

### Cs8Fe2O7
Space group P2_1/c (No. 14), 34 atoms in the conventional cell
Cell: a = 7.300 Å, b = 17.835 Å, c = 7.140 Å, β = 118.91 °
Cs ×4 at 0.7696 0.0067 0.7334
Cs ×4 at 0.7789 0.8072 0.7353
Cs ×4 at 0.7535 0.2138 0.7141
Cs ×4 at 0.3625 0.0834 0.8557
Fe ×4 at 0.8623 0.4055 0.8630
O ×2 at 0.0000 0.5000 0.0000
O ×4 at 0.5945 0.4019 0.8394
O ×4 at 0.9683 0.6730 0.9568
O ×4 at 0.8493 0.3951 0.5939
Volume 406.9 Å³ per formula unit, formation energy -2556 kJ/mol

### Mn3P3O13
Space group P2_1/m (No. 11), 38 atoms in the conventional cell
Cell: a = 7.227 Å, b = 6.072 Å, c = 10.279 Å, β = 100.61 °
Mn ×2 at 0.3754 0.7500 0.1930
Mn ×2 at 0.7613 0.7500 0.4505
Mn ×2 at 0.0000 0.0000 0.0000
P ×2 at 0.2187 0.7500 0.4709
P ×2 at 0.7277 0.7500 0.7723
P ×2 at 0.3047 0.2500 0.8849
O ×2 at 0.3510 0.2500 0.7431
O ×4 at 0.7268 0.0507 0.4389
O ×2 at 0.7878 0.7500 0.6411
O ×4 at 0.1971 0.0428 0.9101
O ×2 at 0.6500 0.2500 0.6321
O ×2 at 0.8742 0.2500 0.9028
O ×2 at 0.0153 0.7500 0.4031
O ×4 at 0.6199 0.5528 0.8069
O ×2 at 0.5101 0.2500 0.9592
O ×2 at 0.0816 0.2500 0.1159
Volume 221.7 Å³ per formula unit, formation energy -3946 kJ/mol

### PtH8CN8
Space group P2_1/c (No. 14), 72 atoms in the conventional cell
Cell: a = 13.326 Å, b = 7.625 Å, c = 6.926 Å, β = 97.37 °
H ×4 at 0.1128 0.5321 0.0468
H ×4 at 0.0955 0.5007 0.2752
H ×4 at 0.3169 0.4454 0.7608
H ×4 at 0.4904 0.0098 0.3008
H ×4 at 0.4348 0.6334 0.6152
H ×4 at 0.4723 0.7849 0.3521
H ×4 at 0.3434 0.5431 0.9685
H ×4 at 0.9609 0.1647 0.3503
Pt ×4 at 0.2238 0.7615 0.2493
C ×4 at 0.4405 0.6026 0.7696
N ×4 at 0.9157 0.6811 0.4773
N ×4 at 0.1046 0.5947 0.1744
N ×4 at 0.3237 0.9389 0.7450
N ×4 at 0.3239 0.0624 0.8539
N ×4 at 0.3311 0.1837 0.9547
N ×4 at 0.6610 0.0632 0.6788
N ×4 at 0.1251 0.5375 0.7602
N ×4 at 0.8926 0.9285 0.8647
Volume 174.5 Å³ per formula unit, formation energy 258 kJ/mol

### LaPt3
Space group Pm-3m (No. 221), 4 atoms in the conventional cell
Cell: a = 4.178 Å
La ×1 at 0.5000 0.5000 0.5000
Pt ×3 at 0.5000 0.0000 0.0000
Volume 72.9 Å³ per formula unit, formation energy -291 kJ/mol
Same arrangement of atoms: PaIr3, PaRh3, UIr3, TiRh3